Crystal structures (computed, ±5 kJ/mol per atom)

Mg3V2N4
Space group C2/c (No. 15), 36 atoms in the conventional cell
Cell: a = 9.984 Å, b = 7.214 Å, c = 5.601 Å, β = 90.83 °
Mg ×8; neighbours 5 N at 2.11–2.45 Å
Mg ×4; neighbours 6 N at 2.24–2.26 Å
V ×8; neighbours 4 N at 1.93–2.03 Å, 1 V at 2.39 Å
N ×8; neighbours 2 V at 1.96–2.03 Å, 4 Mg at 2.11–2.29 Å
N ×8; neighbours 2 V at 1.93–1.95 Å, 4 Mg at 2.18–2.45 Å
Volume 100.9 Å³ per formula unit, formation energy -604 kJ/mol

Na4YSi2GePO12
Space group P1 (No. 1), 42 atoms in the conventional cell
Cell: a = 8.408 Å, b = 8.811 Å, c = 8.935 Å, α = 118.67 °, β = 90.86 °, γ = 117.64 °
Na ×1; neighbours 6 O at 2.27–2.54 Å
Na ×1; neighbours 8 O at 2.27–2.89 Å
Na ×1; neighbours 6 O at 2.21–2.54 Å
Na ×1; neighbours 9 O at 2.39–2.93 Å
Na ×1; neighbours 8 O at 2.36–2.97 Å
Na ×1; neighbours 7 O at 2.35–2.76 Å
Na ×1; neighbours 6 O at 2.23–2.87 Å
Na ×1; neighbours 5 O at 2.25–2.39 Å
Y ×1; neighbours 7 O at 2.15–2.68 Å
Y ×1; neighbours 7 O at 2.14–2.68 Å
Si ×1; neighbours 4 O at 1.58–1.69 Å
Si ×1; neighbours 4 O at 1.59–1.69 Å
Si ×1; neighbours 4 O at 1.60–1.69 Å
Si ×1; neighbours 4 O at 1.57–1.66 Å
Ge ×1; neighbours 5 O at 1.79–1.92 Å
Ge ×1; neighbours 6 O at 1.85–2.03 Å
P ×1; neighbours 4 O at 1.50–1.58 Å
P ×1; neighbours 4 O at 1.50–1.58 Å
O ×1; neighbours 1 P at 1.54 Å, 1 Y at 2.30 Å, 2 Na at 2.35–2.67 Å
O ×1; neighbours 1 Si at 1.61 Å, 1 Y at 2.20 Å, 2 Na at 2.40 Å
O ×1; neighbours 1 Si at 1.59 Å, 1 Y at 2.15 Å, 2 Na at 2.48–2.89 Å
O ×1; neighbours 1 Si at 1.60 Å, 1 Y at 2.19 Å, 2 Na at 2.21–2.61 Å
O ×1; neighbours 1 P at 1.50 Å, 1 Y at 2.21 Å, 2 Na at 2.27–2.93 Å
O ×1; neighbours 1 Si at 1.57 Å, 1 Y at 2.14 Å, 2 Na at 2.27–2.62 Å
O ×1; neighbours 1 Si at 1.66 Å, 1 Ge at 1.79 Å, 2 Na at 2.29–2.87 Å
O ×1; neighbours 1 Si at 1.69 Å, 1 Ge at 1.92 Å, 1 Na at 2.56 Å, 1 Y at 2.68 Å
O ×1; neighbours 1 P at 1.58 Å, 1 Ge at 1.85 Å, 2 Na at 2.60–2.76 Å
O ×1; neighbours 1 Si at 1.66 Å, 1 Ge at 1.87 Å, 2 Na at 2.27–2.97 Å
O ×1; neighbours 1 Si at 1.66 Å, 1 Ge at 1.85 Å, 2 Na at 2.54–2.65 Å
O ×1; neighbours 1 P at 1.58 Å, 1 Ge at 1.96 Å, 1 Na at 2.50 Å, 1 Y at 2.68 Å
O ×1; neighbours 1 Si at 1.61 Å, 3 Na at 2.35–2.39 Å, 1 Y at 2.47 Å
O ×1; neighbours 1 Si at 1.60 Å, 1 Y at 2.20 Å, 3 Na at 2.46–2.61 Å
O ×1; neighbours 1 P at 1.51 Å, 1 Y at 2.29 Å, 3 Na at 2.47–2.87 Å
O ×1; neighbours 1 Si at 1.58 Å, 1 Y at 2.23 Å, 2 Na at 2.32–2.43 Å
O ×1; neighbours 1 Si at 1.62 Å, 3 Na at 2.25–2.54 Å, 1 Y at 2.31 Å
O ×1; neighbours 1 P at 1.55 Å, 3 Na at 2.35–2.52 Å, 1 Y at 2.40 Å
O ×1; neighbours 1 P at 1.50 Å, 3 Na at 2.23–2.40 Å
O ×1; neighbours 1 Si at 1.69 Å, 1 Ge at 1.82 Å, 1 Na at 2.33 Å
O ×1; neighbours 1 Si at 1.69 Å, 1 Ge at 1.92 Å, 3 Na at 2.29–2.54 Å
O ×1; neighbours 1 Si at 1.65 Å, 1 Ge at 1.93 Å, 3 Na at 2.39–2.82 Å
O ×1; neighbours 1 P at 1.53 Å, 1 Ge at 2.03 Å, 3 Na at 2.28–2.80 Å
O ×1; neighbours 1 Si at 1.65 Å, 1 Ge at 1.88 Å, 3 Na at 2.25–2.57 Å
Volume 244.9 Å³ per formula unit, formation energy -5523 kJ/mol

K8Li31Al8O32
Space group P1 (No. 1), 79 atoms in the conventional cell
Cell: a = 5.502 Å, b = 10.559 Å, c = 15.249 Å, α = 90.20 °, β = 90.19 °, γ = 100.13 °
K: neighbours 7 to 8 O at 2.70–3.44 Å
Li: neighbours 3 to 4 O at 1.77–2.48 Å
Al: neighbours 4 O at 1.70–1.83 Å
O: neighbours 1 Al at 1.70–1.83 Å, 2 to 5 Li at 1.77–2.48 Å, 1 to 3 K at 2.70–3.44 Å
Volume 872.0 Å³ per formula unit, formation energy -18242 kJ/mol

Lu5Ir4Ge10
Space group P4/mbm (No. 127), 38 atoms in the conventional cell
Cell: a = 12.764 Å, c = 4.243 Å
Lu ×2; neighbours 12 Ge at 2.90–3.30 Å, 4 Ir at 3.15 Å, 2 Lu at 4.24 Å
Lu ×4; neighbours 8 Ge at 2.86–3.07 Å, 4 Ir at 3.07 Å, 5 Lu at 3.75–4.24 Å
Lu ×4; neighbours 10 Ge at 3.21–3.32 Å, 4 Ir at 3.25 Å, 6 Lu at 3.75–4.24 Å
Ge ×4; neighbours 1 Ge at 2.41 Å, 2 Ir at 2.46 Å, 6 Lu at 2.86–3.21 Å
Ge ×8; neighbours 2 Ir at 2.42–2.52 Å, 1 Ge at 2.45 Å, 5 Lu at 2.99–3.30 Å
Ge ×8; neighbours 2 Ir at 2.43 Å, 2 Ge at 2.79 Å, 4 Lu at 2.90–3.32 Å
Ir ×8; neighbours 5 Ge at 2.42–2.52 Å, 5 Lu at 3.07–3.25 Å
Volume 345.6 Å³ per formula unit, formation energy -1440 kJ/mol